## Reaction energies between solids at 0 K (computed, from a machine-learned potential)

3 Cs2Te + 2 GaF3 → 6 CsF + Ga2Te3
Formation energies (eV): Cs2Te −3.675; GaF3 −11.765; CsF −5.755; Ga2Te3 −2.044.
ΔE = 6×(−5.755) + 1×(−2.044) − 3×(−3.675) − 2×(−11.765) ≈ −2.02 ± 0.5 eV

BeS + BaI2 → BeI2 + BaS
Formation energies (eV): BeS −2.671; BaI2 −6.325; BeI2 −2.177; BaS −4.907.
ΔE = 1×(−2.177) + 1×(−4.907) − 1×(−2.671) − 1×(−6.325) ≈ 1.91 ± 0.11 eV

3 Ag2O + Mg3N2 → 2 Ag3N + 3 MgO
Formation energies (eV): Ag2O −0.361; Mg3N2 −4.535; Ag3N 3.303; MgO −6.257.
ΔE = 2×(3.303) + 3×(−6.257) − 3×(−0.361) − 1×(−4.535) ≈ −6.55 ± 0.5 eV

3 Na2Se + Y2Te3 → 3 Na2Te + Y2Se3
Formation energies (eV): Na2Se −3.805; Y2Te3 −8.413; Na2Te −3.332; Y2Se3 −10.983.
ΔE = 3×(−3.332) + 1×(−10.983) − 3×(−3.805) − 1×(−8.413) ≈ −1.15 ± 0.4 eV

3 CdF2 + 2 GaCl3 → 3 CdCl2 + 2 GaF3
Formation energies (eV): CdF2 −7.3113; GaCl3 −5.4108; CdCl2 −4.0870; GaF3 −11.7646.
ΔE = 3×(−4.0870) + 2×(−11.7646) − 3×(−7.3113) − 2×(−5.4108) ≈ −3.03 ± 0.12 eV

3 CdF2 + 2 LuBr3 → 3 CdBr2 + 2 LuF3
Formation energies (eV): CdF2 −7.3113; LuBr3 −7.9620; CdBr2 −3.1637; LuF3 −17.4453.
ΔE = 3×(−3.1637) + 2×(−17.4453) − 3×(−7.3113) − 2×(−7.9620) ≈ −6.52 ± 0.12 eV

3 Cs2Se + 2 GaBr3 → 6 CsBr + Ga2Se3
Formation energies (eV): Cs2Se −3.876; GaBr3 −3.870; CsBr −4.146; Ga2Se3 −3.712.
ΔE = 6×(−4.146) + 1×(−3.712) − 3×(−3.876) − 2×(−3.870) ≈ −9.22 ± 0.5 eV

4 LuN + 3 ZrI4 → 4 LuI3 + Zr3N4
Formation energies (eV): LuN −4.01; ZrI4 −5.16; LuI3 −5.78; Zr3N4 −11.78.
ΔE = 4×(−5.78) + 1×(−11.78) − 4×(−4.01) − 3×(−5.16) = −3.38 ± 0.8 eV

3 Cs2Se + 2 LuBr3 → 6 CsBr + Lu2Se3
Formation energies (eV): Cs2Se −3.8755; LuBr3 −7.9620; CsBr −4.1464; Lu2Se3 −10.5977.
ΔE = 6×(−4.1464) + 1×(−10.5977) − 3×(−3.8755) − 2×(−7.9620) ≈ −7.93 ± 0.5 eV

3 CdS + La2O3 → 3 CdO + La2S3
Formation energies (eV): CdS −1.60; La2O3 −18.57; CdO −2.66; La2S3 −12.45.
ΔE = 3×(−2.66) + 1×(−12.45) − 3×(−1.60) − 1×(−18.57) = 2.94 ± 0.3 eV


2 SrO + ZrCl4 = 2 SrCl2 + ZrO2   -143 ± 3 kcal/mol
3 Rb2S + 2 GaI3 = 6 RbI + Ga2S3   -219 ± 9 kcal/mol
Al2Se3 + Lu2S3 = Al2S3 + Lu2Se3   -6 ± 7 kcal/mol
3 CdF2 + Sc2O3 = 3 CdO + 2 ScF3   -9 ± 5 kcal/mol
3 MgCl2 + 2 NdF3 = 3 MgF2 + 2 NdCl3   -31 ± 3 kcal/mol
2 GdN + Lu2Se3 = Gd2Se3 + 2 LuN   -29 ± 7 kcal/mol


4 LuF3 + 3 ZrBr4 -> 4 LuBr3 + 3 ZrF4   -0.06 ± 0.2 eV
2 NaCl + SrS -> Na2S + SrCl2   1.00 ± 0.14 eV
LiF + KCl -> LiCl + KF   0.82 ± 0.03 eV


3 MgI2 + 2 AlBr3 = 3 MgBr2 + 2 AlI3   -0.46 ± 0.12 eV
2 AlCl3 + Ga2O3 = Al2O3 + 2 GaCl3   -2.16 ± 0.2 eV
3 ZnBr2 + 2 AlCl3 = 3 ZnCl2 + 2 AlBr3   1.33 ± 0.12 eV
ZnBr2 + CdCl2 = ZnCl2 + CdBr2   -0.11 ± 0.04 eV
6 CsCl + Gd2O3 = 3 Cs2O + 2 GdCl3   15.06 ± 0.3 eV
2 Li3N + Ga2Se3 = 3 Li2Se + 2 GaN   -8.62 ± 0.4 eV
2 Ag3N + 3 CaF2 = 6 AgF + Ca3N2   14.81 ± 0.6 eV
3 ZnO + Y2Te3 = 3 ZnTe + Y2O3   -4.21 ± 0.3 eV